Crystal structure (computed, machine-learned potential, ±3 kJ/mol per atom)

PtN2Cl4
Space group P-1 (No. 2), 14 atoms in the conventional cell
Cell: a = 4.335 Å, b = 5.049 Å, c = 13.337 Å, α = 93.56 °, β = 97.02 °, γ = 93.99 °
Pt ×1 at 0.5000 0.5000 0.5000; neighbours 2 N at 1.98 Å, 4 Cl at 2.31–2.57 Å
Pt ×1 at 0.0000 0.0000 0.0000; neighbours 2 N at 1.87 Å, 2 Cl at 2.30 Å
N ×2 at 0.7251 0.7135 0.0212; neighbours 1 Cl at 1.57 Å, 1 Pt at 1.87 Å
N ×2 at 0.7361 0.1859 0.4735; neighbours 1 Cl at 1.58 Å, 1 Pt at 1.98 Å
Cl ×2 at 0.9719 0.8029 0.5865; neighbours 1 N at 1.58 Å, 1 Pt at 2.57 Å
Cl ×2 at 0.4331 0.3573 0.6574; neighbours 1 Pt at 2.31 Å
Cl ×2 at 0.1556 0.0720 0.1714; neighbours 1 Pt at 2.30 Å
Cl ×2 at 0.6107 0.5553 0.1094; neighbours 1 N at 1.57 Å
Volume 144.1 Å³ per formula unit, formation energy 452 kJ/mol

Crystal structures (±0.07 eV/atom)

### Th3P4
Space group I-43d (No. 220), 28 atoms in the conventional cell
Cell: a = 8.592 Å
Th ×12 at 0.2500 0.1250 0.5000
P ×16 at 0.3290 0.8290 0.6710
Volume 158.6 Å³ per formula unit, formation energy -1.610 eV/atom
Same arrangement of atoms: U3P4, Pa3As4

### MgSnP2O7
Space group P-1 (No. 2), 22 atoms in the conventional cell
Cell: a = 6.567 Å, b = 6.578 Å, c = 6.762 Å, α = 83.91 °, β = 88.37 °, γ = 65.51 °
Mg ×2 at 0.3193 0.6181 0.3251
Sn ×2 at 0.8955 0.7484 0.8489
P ×2 at 0.3388 0.8248 0.8641
P ×2 at 0.7599 0.7575 0.3854
O ×2 at 0.2608 0.8491 0.0790
O ×2 at 0.1665 0.8195 0.7232
O ×2 at 0.5655 0.6360 0.8454
O ×2 at 0.3789 0.3808 0.5856
O ×2 at 0.7546 0.8802 0.5638
O ×2 at 0.6341 0.9457 0.2055
O ×2 at 0.0024 0.3736 0.6824
Volume 132.2 Å³ per formula unit, formation energy -2.496 eV/atom

### LiFePO4
Space group Pna2_1 (No. 33), 56 atoms in the conventional cell
Cell: a = 7.783 Å, b = 16.783 Å, c = 4.678 Å
Li ×4 at 0.5356 0.4233 0.9582
Li ×4 at 0.5997 0.8792 0.4429
Fe ×4 at 0.5816 0.2808 0.5389
Fe ×4 at 0.6723 0.0789 0.4742
P ×4 at 0.7581 0.2067 0.9522
P ×4 at 0.7494 0.4514 0.4308
O ×4 at 0.6069 0.1659 0.7922
O ×4 at 0.6855 0.5268 0.2792
O ×4 at 0.5702 0.9284 0.8194
O ×4 at 0.5718 0.6724 0.3522
O ×4 at 0.7292 0.1961 0.2785
O ×4 at 0.7557 0.4660 0.7552
O ×4 at 0.7555 0.2942 0.8674
O ×4 at 0.8812 0.8867 0.8510
Volume 76.4 Å³ per formula unit, formation energy -2.298 eV/atom

### Hg2P3Cl
Space group C2/c (No. 15), 24 atoms in the conventional cell
Cell: a = 7.802 Å, b = 8.810 Å, c = 7.578 Å, β = 98.88 °
Hg ×8 at 0.7259 0.8641 0.1687
P ×8 at 0.8806 0.9431 0.5238
P ×4 at 0.5000 0.6962 0.2500
Cl ×4 at 0.5000 0.1300 0.2500
Volume 128.7 Å³ per formula unit, formation energy -0.273 eV/atom

### Sr25Ti39O103
Space group P1 (No. 1), 167 atoms in the conventional cell
Cell: a = 5.563 Å, b = 19.378 Å, c = 29.738 Å, α = 90.07 °, β = 90.58 °, γ = 90.00 °
Sr: neighbours 11 to 12 O at 2.52–3.34 Å
Ti: neighbours 4 to 6 O at 1.78–2.21 Å, 0 to 1 Ti at 2.80 Å
O: neighbours 2 Ti at 1.78–2.21 Å, 0 to 4 Sr at 2.52–3.34 Å
Volume 3205.6 Å³ per formula unit, formation energy -3.341 eV/atom

### BeVOs2
Space group Fm-3m (No. 225), 16 atoms in the conventional cell
Cell: a = 5.828 Å
Be ×4 at 0.5000 0.5000 0.5000
V ×4 at 0.0000 0.0000 0.0000
Os ×8 at 0.7500 0.7500 0.2500
Volume 49.5 Å³ per formula unit, formation energy -0.217 eV/atom
Same arrangement of atoms: HfCo2Sn, MnTc2As, SrCaEu2, TiTc2Sn